KPdAO3, A = La, Pr, Nd, Sm, Eu and Gd, space group C2/m (No. 12) (calculated, ±3 kJ/mol per atom)

| compound | a (Å) | b (Å) | c (Å) | β (°) | energy of formation (kJ/mol) |
| --- | --- | --- | --- | --- | --- |
| KPdLaO3 | 13.382 | 3.972 | 7.394 | 105.6 | -1275 |
| KPdPrO3 | 13.192 | 3.946 | 7.316 | 105.1 | -1278 |
| KPdNdO3 | 13.139 | 3.934 | 7.311 | 104.9 | -1281 |
| KPdSmO3 | 13.042 | 3.916 | 7.277 | 104.7 | -1282 |
| KPdEuO3 | 13.013 | 3.903 | 7.280 | 104.6 | -1192 |
| KPdGdO3 | 12.964 | 3.899 | 7.266 | 104.4 | -1286 |